## Crystal structures of MnTeO3 (computed, machine-learned potential, ±7 meV/atom)

1) Pnma, 72.5 Å³ per formula unit, energy above the lowest 33 meV/atom; a = 5.893 Å, b = 8.205 Å, c = 6.001 Å
   Mn (0.500, 0.500, 0.500): 6 O at 2.14–2.27 Å
   Te (0.610, 0.750, 0.955): 3 O at 1.88 Å
   O (0.897, 0.750, 0.094): 1 Te at 1.89 Å, 2 Mn at 2.21 Å
   O (0.204, 0.927, 0.722): 1 Te at 1.88 Å, 2 Mn at 2.14–2.27 Å

2) Pnma, 64.0 Å³ per formula unit, energy above the lowest 0 meV/atom; a = 6.121 Å, b = 7.732 Å, c = 5.414 Å
   Mn (0.500, 0.500, 0.500): 6 O at 2.18–2.31 Å
   Te (0.993, 0.750, 0.514): 3 O at 1.89–1.91 Å
   O (0.438, 0.250, 0.675): 1 Te at 1.89 Å, 2 Mn at 2.19 Å
   O (0.177, 0.570, 0.637): 1 Te at 1.91 Å, 2 Mn at 2.18–2.31 Å

* * *

## Crystal structures of MnTiH12O6F6 (±17 kJ/mol)

1) R-3, 275.1 Å³ per formula unit, relative energy 7.6 kJ/mol; a = 9.826 Å, c = 9.870 Å
   Ti (0.333, 0.667, 0.167): 6 F at 1.86 Å
   Mn (0.667, 0.333, 0.333): 6 O at 2.17 Å
   H (0.397, 0.532, 0.889): 1 O at 0.97 Å
   H (0.976, 0.457, 0.235): 1 O at 0.97 Å
   O (0.098, 0.892, 0.129): 2 H at 0.97 Å, 1 Mn at 2.17 Å
   F (0.344, 0.826, 0.276): 1 Ti at 1.86 Å

2) R-3, 272.1 Å³ per formula unit, relative energy 0.0 kJ/mol; a = 9.713 Å, c = 9.991 Å
   Ti (0.667, 0.333, 0.833): 6 F at 1.86 Å
   Mn (0.000, 0.000, 0.000): 6 O at 2.16 Å
   H (0.295, 0.079, 0.892): 1 O at 0.97 Å
   H (0.837, 0.313, 0.115): 1 O at 0.97 Å
   O (0.184, 0.002, 0.877): 2 H at 0.97 Å, 1 Mn at 2.16 Å
   F (0.492, 0.207, 0.941): 1 Ti at 1.86 Å

* * *

## Crystal structures of MnV2O6 (±6 kJ/mol)

a) C2/m, 101.2 Å³ per formula unit, energy above the lowest 0.0 kJ/mol
   Mn: 6 O at 2.08–2.22 Å
   V: 6 O at 1.67–2.50 Å
   O: 1 V at 1.68 Å, 2 Mn at 2.22 Å
   O: 2 V at 1.67–2.50 Å, 1 Mn at 2.08 Å
   O: 3 V at 1.85–2.09 Å
b) C2/c, 125.9 Å³ per formula unit, energy above the lowest 17.0 kJ/mol
   Mn: 6 O at 2.10–2.18 Å
   V: 4 O at 1.64–1.77 Å
   O: 1 V at 1.69 Å, 2 Mn at 2.18 Å
   O: 1 V at 1.64 Å, 1 Mn at 2.10 Å
   O: 2 V at 1.77 Å

* * *

## Crystal structures of MnV4O12 (±11 kJ/mol)

a) P1, 183.2 Å³ per formula unit, energy above the lowest 0.0 kJ/mol
   Mn: 6 O at 1.82–1.95 Å, 1 V at 2.79 Å
   V: 6 O at 1.61–2.31 Å, 0 to 1 Mn at 2.79 Å
   O: 2 V at 1.61–2.31 Å, 0 to 1 Mn at 1.82–1.95 Å
b) C2, 228.5 Å³ per formula unit, energy above the lowest 57.8 kJ/mol
   Mn: 6 O at 1.86–1.91 Å
   V: 4 O at 1.59–1.82 Å
   O: 1 to 2 V at 1.59–1.82 Å, 0 to 1 Mn at 1.86–1.91 Å